## Crystal structures (computed, ±3 kJ/mol per atom)

### Eu3NbO7
Space group C222_1 (No. 20), 44 atoms in the conventional cell
Cell: a = 7.473 Å, b = 10.606 Å, c = 7.557 Å
Eu ×4 at 0.0170 0.0000 0.5000
Eu ×8 at 0.7334 0.7675 0.2546
Nb ×4 at 0.5015 0.0000 0.5000
O ×8 at 0.6870 0.8750 0.5357
O ×8 at 0.2989 0.8774 0.5254
O ×4 at 0.0000 0.8714 0.2500
O ×4 at 0.0000 0.1366 0.2500
O ×4 at 0.0000 0.4376 0.2500
Volume 149.7 Å³ per formula unit, formation energy -3578 kJ/mol

### EuNbO4
Space group C2/c (No. 15), 24 atoms in the conventional cell
Cell: a = 7.068 Å, b = 11.064 Å, c = 5.087 Å, β = 130.70 °
Eu ×4 at 0.0000 0.1295 0.2500
Nb ×4 at 0.5000 0.1027 0.2500
O ×8 at 0.8461 0.2915 0.8401
O ×8 at 0.2413 0.4686 0.2039
Volume 75.4 Å³ per formula unit, formation energy -1892 kJ/mol